Crystal structures (computed, from a machine-learned potential, ±3 kJ/mol per atom)

Na2MnP2O7
Space group P-1 (No. 2), 24 atoms in the conventional cell
Cell: a = 5.304 Å, b = 6.553 Å, c = 9.370 Å, α = 110.03 °, β = 95.46 °, γ = 106.31 °
Na ×2 at 0.3497 0.1488 0.7311; neighbours 7 O at 2.27–2.99 Å
Na ×2 at 0.8681 0.2170 0.9656; neighbours 8 O at 2.40–2.82 Å
Mn ×2 at 0.0870 0.5982 0.3626; neighbours 6 O at 2.12–2.22 Å
P ×2 at 0.7456 0.8386 0.6109; neighbours 4 O at 1.50–1.60 Å
P ×2 at 0.5731 0.6746 0.8676; neighbours 4 O at 1.50–1.62 Å
O ×2 at 0.7386 0.5142 0.8356; neighbours 1 P at 1.52 Å, 1 Mn at 2.15 Å, 3 Na at 2.42–2.82 Å
O ×2 at 0.0991 0.9058 0.3320; neighbours 1 P at 1.52 Å, 1 Mn at 2.12 Å, 2 Na at 2.29–2.66 Å
O ×2 at 0.6312 0.8240 0.7601; neighbours 2 P at 1.60–1.62 Å, 2 Na at 2.50–2.99 Å
O ×2 at 0.5120 0.7563 0.4783; neighbours 1 P at 1.50 Å, 1 Mn at 2.19 Å, 1 Na at 2.37 Å
O ×2 at 0.0632 0.3007 0.4193; neighbours 1 P at 1.53 Å, 2 Mn at 2.16–2.22 Å, 1 Na at 2.90 Å
O ×2 at 0.3290 0.1432 0.9701; neighbours 1 P at 1.50 Å, 4 Na at 2.27–2.77 Å
O ×2 at 0.2743 0.5462 0.8216; neighbours 1 P at 1.51 Å, 1 Mn at 2.19 Å, 2 Na at 2.40–2.61 Å
Volume 143.5 Å³ per formula unit, formation energy -2936 kJ/mol

NaMnP3O9
Space group P2_12_12_1 (No. 19), 56 atoms in the conventional cell
Cell: a = 8.680 Å, b = 8.693 Å, c = 8.875 Å
Na ×4 at 0.6211 0.5964 0.3573; neighbours 6 O at 2.27–2.40 Å
Mn ×4 at 0.8947 0.6263 0.5904; neighbours 6 O at 2.15–2.19 Å
P ×4 at 0.4247 0.7148 0.0595; neighbours 4 O at 1.48–1.60 Å
P ×4 at 0.2740 0.5549 0.5621; neighbours 4 O at 1.48–1.60 Å
P ×4 at 0.9428 0.5576 0.1915; neighbours 4 O at 1.48–1.60 Å
O ×4 at 0.9696 0.7123 0.0982; neighbours 2 P at 1.58 Å
O ×4 at 0.1424 0.6442 0.6235; neighbours 1 P at 1.48 Å, 1 Mn at 2.18 Å, 1 Na at 2.27 Å
O ×4 at 0.8727 0.6643 0.8339; neighbours 1 P at 1.48 Å, 1 Mn at 2.19 Å, 1 Na at 2.28 Å
O ×4 at 0.3657 0.6267 0.4388; neighbours 1 P at 1.49 Å, 1 Mn at 2.18 Å, 1 Na at 2.35 Å
O ×4 at 0.5534 0.6145 0.1097; neighbours 1 P at 1.49 Å, 1 Mn at 2.15 Å, 1 Na at 2.28 Å
O ×4 at 0.2827 0.6099 0.0071; neighbours 2 P at 1.59 Å
O ×4 at 0.8972 0.6013 0.3465; neighbours 1 P at 1.48 Å, 1 Mn at 2.18 Å, 1 Na at 2.40 Å
O ×4 at 0.6588 0.5490 0.6062; neighbours 1 P at 1.49 Å, 1 Mn at 2.16 Å, 1 Na at 2.27 Å
O ×4 at 0.3864 0.5100 0.6980; neighbours 2 P at 1.60 Å
Volume 167.4 Å³ per formula unit, formation energy -3377 kJ/mol

NaPr3Mn4O12
Space group Pm (No. 6), 20 atoms in the conventional cell
Cell: a = 5.375 Å, b = 7.601 Å, c = 5.386 Å, β = 90.21 °
Na ×1 at 0.4798 0.5000 0.5052; neighbours 10 O at 2.36–3.03 Å
Pr ×1 at 0.9691 0.5000 0.9931; neighbours 12 O at 2.37–3.17 Å
Pr ×1 at 0.5293 0.0000 0.4947; neighbours 12 O at 2.37–3.14 Å
Pr ×1 at 0.0257 0.0000 0.0009; neighbours 12 O at 2.38–3.07 Å
Mn ×2 at 0.4988 0.2554 0.9993; neighbours 6 O at 1.90–1.97 Å
Mn ×2 at 0.0029 0.7447 0.4997; neighbours 6 O at 1.90–1.97 Å
O ×2 at 0.2096 0.2742 0.7917; neighbours 2 Mn at 1.92 Å, 3 Pr at 2.41–3.14 Å, 1 Na at 2.73 Å
O ×2 at 0.7236 0.7190 0.7246; neighbours 2 Mn at 1.92–1.94 Å, 1 Na at 2.42 Å, 3 Pr at 2.57–3.07 Å
O ×2 at 0.7808 0.7856 0.2191; neighbours 2 Mn at 1.94 Å, 3 Pr at 2.40–2.69 Å
O ×2 at 0.2750 0.2035 0.2728; neighbours 2 Mn at 1.95 Å, 3 Pr at 2.38–3.17 Å, 1 Na at 2.80 Å
O ×1 at 0.0195 0.5000 0.4313; neighbours 2 Mn at 1.90 Å, 2 Pr at 2.37–3.04 Å, 2 Na at 2.50–2.93 Å
O ×1 at 0.5095 0.5000 0.0675; neighbours 2 Mn at 1.90 Å, 2 Na at 2.36–3.03 Å, 2 Pr at 2.50–2.93 Å
O ×1 at 0.9882 0.0000 0.5600; neighbours 2 Mn at 1.97 Å, 4 Pr at 2.38–3.02 Å
O ×1 at 0.4975 0.0000 0.9329; neighbours 2 Mn at 1.97 Å, 4 Pr at 2.37–3.03 Å
Volume 220.0 Å³ per formula unit, formation energy -5250 kJ/mol

NaSrPrMnO6
Space group P1 (No. 1), 10 atoms in the conventional cell
Cell: a = 5.581 Å, b = 5.588 Å, c = 5.605 Å, α = 90.47 °, β = 119.53 °, γ = 119.69 °
Na ×1 at 0.4925 0.7501 0.2393; neighbours 10 O at 2.49–3.04 Å
Sr ×1 at 0.5042 0.2507 0.7567; neighbours 12 O at 2.51–3.13 Å
Pr ×1 at 0.0000 0.5003 0.5005; neighbours 6 O at 2.11 Å
Mn ×1 at 0.0004 1.0000 0.0003; neighbours 6 O at 1.89 Å
O ×1 at 0.4726 0.1962 0.2084; neighbours 1 Mn at 1.90 Å, 1 Pr at 2.12 Å, 2 Na at 2.55–3.04 Å, 2 Sr at 2.63–2.99 Å
O ×1 at 0.5282 0.7982 0.7961; neighbours 1 Mn at 1.89 Å, 1 Pr at 2.12 Å, 2 Na at 2.59–3.03 Å, 2 Sr at 2.60–3.00 Å
O ×1 at 0.0161 0.2784 0.8070; neighbours 1 Mn at 1.89 Å, 1 Pr at 2.12 Å, 1 Na at 2.55 Å, 2 Sr at 2.65–2.95 Å
O ×1 at 0.9940 0.7261 0.1990; neighbours 1 Mn at 1.90 Å, 1 Pr at 2.11 Å, 2 Sr at 2.59–3.05 Å, 2 Na at 2.61–2.98 Å
O ×1 at 0.0583 0.2341 0.2968; neighbours 1 Mn at 1.90 Å, 1 Pr at 2.11 Å, 2 Sr at 2.51–3.13 Å, 2 Na at 2.81–2.86 Å
O ×1 at 0.9336 0.7659 0.6958; neighbours 1 Mn at 1.90 Å, 1 Pr at 2.11 Å, 1 Na at 2.49 Å, 2 Sr at 2.82–2.85 Å
Volume 124.5 Å³ per formula unit, formation energy -2332 kJ/mol


Crystal structures (±0.7 kcal/mol per atom)

### NaPr2MnTi2O9
Space group P1 (No. 1), 60 atoms in the conventional cell
Cell: a = 5.448 Å, b = 5.513 Å, c = 22.844 Å, α = 89.61 °, β = 89.79 °, γ = 87.91 °
Na ×1 at 0.4982 0.4784 0.0823; neighbours 9 O at 2.39–2.95 Å
Na ×1 at 0.9952 0.0248 0.5831; neighbours 9 O at 2.36–3.04 Å
Na ×1 at 0.9933 0.0232 0.9171; neighbours 9 O at 2.39–3.01 Å
Na ×1 at 0.9957 0.0252 0.2482; neighbours 8 O at 2.35–2.85 Å
Pr ×1 at 0.0134 0.9598 0.7507; neighbours 12 O at 2.36–3.32 Å
Pr ×1 at 0.0121 0.9571 0.4166; neighbours 12 O at 2.36–3.32 Å
Pr ×1 at 0.0067 0.9619 0.0822; neighbours 12 O at 2.37–3.22 Å
Pr ×1 at 0.5045 0.5437 0.9176; neighbours 12 O at 2.36–3.34 Å
Pr ×1 at 0.5072 0.5432 0.5829; neighbours 12 O at 2.35–3.34 Å
Pr ×1 at 0.5075 0.5420 0.2488; neighbours 11 O at 2.35–3.36 Å
Pr ×1 at 0.4960 0.4592 0.4161; neighbours 12 O at 2.37–3.30 Å
Pr ×1 at 0.4967 0.4615 0.7502; neighbours 12 O at 2.37–3.29 Å
Ti ×1 at 0.4910 0.0003 0.9986; neighbours 6 O at 1.89–2.06 Å
Ti ×1 at 0.5057 0.0021 0.6629; neighbours 6 O at 1.88–2.07 Å
Ti ×1 at 0.5050 0.0001 0.3294; neighbours 6 O at 1.89–2.06 Å
Ti ×1 at 0.5107 0.0178 0.1655; neighbours 6 O at 1.84–2.20 Å
Ti ×1 at 0.0005 0.4952 0.8370; neighbours 6 O at 1.89–2.05 Å
Ti ×1 at 0.0008 0.4926 0.5033; neighbours 6 O at 1.89–2.06 Å
Ti ×1 at 0.0152 0.5001 0.1674; neighbours 6 O at 1.86–2.13 Å
Ti ×1 at 0.9877 0.4902 0.0019; neighbours 6 O at 1.89–2.11 Å
Mn ×1 at 0.5065 0.0029 0.8347; neighbours 6 O at 1.91–2.15 Å
Mn ×1 at 0.5048 0.0004 0.5006; neighbours 6 O at 1.91–2.15 Å
Mn ×1 at 0.0007 0.4952 0.6664; neighbours 6 O at 1.92–2.15 Å
Mn ×1 at 0.9999 0.4930 0.3321; neighbours 6 O at 1.93–2.15 Å
O ×1 at 0.4340 0.9919 0.9172; neighbours 1 Ti at 1.89 Å, 1 Mn at 1.92 Å, 1 Na at 2.40 Å, 2 Pr at 2.49–3.08 Å
O ×1 at 0.4270 0.9833 0.5830; neighbours 1 Ti at 1.88 Å, 1 Mn at 1.93 Å, 1 Na at 2.36 Å, 2 Pr at 2.45–3.13 Å
O ×1 at 0.4256 0.9823 0.2493; neighbours 2 Ti at 1.89–1.98 Å, 1 Na at 2.35 Å, 2 Pr at 2.45–3.13 Å
O ×1 at 0.7845 0.7836 0.6545; neighbours 1 Ti at 1.91 Å, 1 Mn at 1.96 Å, 1 Na at 2.41 Å, 3 Pr at 2.63–3.24 Å
O ×1 at 0.7791 0.7774 0.9877; neighbours 2 Ti at 1.94–1.97 Å, 1 Na at 2.42 Å, 2 Pr at 2.58–2.72 Å
O ×1 at 0.7879 0.7896 0.8459; neighbours 1 Mn at 1.91 Å, 1 Ti at 1.97 Å, 1 Na at 2.39 Å, 3 Pr at 2.65–3.29 Å
O ×1 at 0.7860 0.7872 0.5121; neighbours 1 Mn at 1.91 Å, 1 Ti at 1.98 Å, 1 Na at 2.41 Å, 3 Pr at 2.61–3.30 Å
O ×1 at 0.7839 0.7830 0.3203; neighbours 1 Ti at 1.91 Å, 1 Mn at 1.97 Å, 1 Na at 2.43 Å, 3 Pr at 2.63–3.25 Å
O ×1 at 0.7722 0.7728 0.1785; neighbours 2 Ti at 1.95–1.98 Å, 1 Na at 2.48 Å, 2 Pr at 2.52–2.76 Å
O ×1 at 0.2760 0.6971 0.4861; neighbours 1 Ti at 1.95 Å, 1 Mn at 2.15 Å, 3 Pr at 2.37–2.67 Å
O ×1 at 0.2781 0.6994 0.8203; neighbours 1 Ti at 1.95 Å, 1 Mn at 2.15 Å, 3 Pr at 2.37–2.67 Å
O ×1 at 0.3005 0.7295 0.6819; neighbours 1 Ti at 1.95 Å, 1 Mn at 2.15 Å, 3 Pr at 2.37–2.72 Å
O ×1 at 0.3004 0.7262 0.3477; neighbours 1 Ti at 1.95 Å, 1 Mn at 2.15 Å, 3 Pr at 2.37–2.71 Å
O ×1 at 0.2722 0.7074 0.1559; neighbours 2 Ti at 1.86–2.20 Å, 1 Na at 2.42 Å, 2 Pr at 2.59–2.62 Å
O ×1 at 0.2793 0.7280 0.0107; neighbours 2 Ti at 1.94–2.11 Å, 1 Na at 2.42 Å, 2 Pr at 2.53–2.64 Å
O ×1 at 0.9285 0.5176 0.4151; neighbours 1 Mn at 1.94 Å, 1 Ti at 2.06 Å, 4 Pr at 2.39–3.11 Å
O ×1 at 0.9295 0.5192 0.7492; neighbours 1 Mn at 1.93 Å, 1 Ti at 2.05 Å, 4 Pr at 2.39–3.10 Å
O ×1 at 0.9335 0.5191 0.0832; neighbours 2 Ti at 1.89–1.98 Å, 1 Na at 2.39 Å, 2 Pr at 2.49–3.08 Å
O ×1 at 0.0778 0.4802 0.9174; neighbours 2 Ti at 1.89–1.99 Å, 2 Pr at 2.36–3.13 Å, 2 Na at 2.58–3.01 Å
O ×1 at 0.0762 0.4764 0.5838; neighbours 1 Ti at 1.89 Å, 1 Mn at 1.93 Å, 2 Pr at 2.39–3.11 Å, 2 Na at 2.54–3.04 Å
O ×1 at 0.0719 0.4736 0.2496; neighbours 1 Ti at 1.91 Å, 1 Mn at 1.93 Å, 2 Pr at 2.42–3.08 Å, 1 Na at 2.52 Å
O ×1 at 0.7207 0.2859 0.9886; neighbours 2 Ti at 1.90–2.06 Å, 2 Pr at 2.43–3.16 Å, 2 Na at 2.61–2.66 Å
O ×1 at 0.7120 0.3185 0.8440; neighbours 1 Ti at 1.89 Å, 1 Mn at 2.12 Å, 3 Pr at 2.36–3.31 Å, 1 Na at 2.75 Å
O ×1 at 0.7116 0.3148 0.5098; neighbours 1 Ti at 1.89 Å, 1 Mn at 2.11 Å, 3 Pr at 2.35–3.30 Å, 1 Na at 2.75 Å
O ×1 at 0.6820 0.2921 0.6563; neighbours 1 Ti at 1.90 Å, 1 Mn at 2.11 Å, 3 Pr at 2.35–3.32 Å, 1 Na at 2.78 Å
O ×1 at 0.6797 0.2907 0.3226; neighbours 1 Ti at 1.90 Å, 1 Mn at 2.12 Å, 3 Pr at 2.35–3.32 Å, 1 Na at 2.80 Å
O ×1 at 0.7053 0.2791 0.1781; neighbours 2 Ti at 1.84–2.13 Å, 2 Pr at 2.40–3.22 Å, 2 Na at 2.62–2.68 Å
O ×1 at 0.2150 0.2201 0.6842; neighbours 1 Mn at 1.92 Å, 1 Ti at 2.01 Å, 3 Pr at 2.38–3.34 Å, 1 Na at 2.84 Å
O ×1 at 0.2201 0.2157 0.8177; neighbours 1 Mn at 1.96 Å, 1 Ti at 1.97 Å, 3 Pr at 2.40–3.34 Å, 1 Na at 2.80 Å
O ×1 at 0.2136 0.2171 0.3503; neighbours 1 Mn at 1.93 Å, 1 Ti at 2.01 Å, 3 Pr at 2.37–3.36 Å, 1 Na at 2.85 Å
O ×1 at 0.2051 0.2024 0.1527; neighbours 2 Ti at 1.94 Å, 1 Pr at 2.38 Å, 2 Na at 2.66–2.75 Å
O ×1 at 0.2196 0.2194 0.0147; neighbours 2 Ti at 1.91–1.94 Å, 2 Pr at 2.41–3.26 Å, 2 Na at 2.63–2.79 Å
O ×1 at 0.2194 0.2135 0.4837; neighbours 1 Mn at 1.95 Å, 1 Ti at 1.96 Å, 3 Pr at 2.41–3.34 Å, 1 Na at 2.79 Å
O ×1 at 0.5826 0.0169 0.7515; neighbours 1 Mn at 1.95 Å, 1 Ti at 2.07 Å, 4 Pr at 2.36–3.13 Å
O ×1 at 0.5812 0.0139 0.4175; neighbours 1 Mn at 1.94 Å, 1 Ti at 2.06 Å, 4 Pr at 2.36–3.13 Å
O ×1 at 0.5729 0.0050 0.0833; neighbours 2 Ti at 1.91–1.99 Å, 2 Pr at 2.37–3.10 Å, 2 Na at 2.63–2.95 Å
Volume 171.4 Å³ per formula unit, formation energy -1103 kcal/mol

---

### NaMn2S2O8
Space group P-1 (No. 2), 26 atoms in the conventional cell
Cell: a = 6.185 Å, b = 7.745 Å, c = 8.535 Å, α = 114.65 °, β = 90.52 °, γ = 113.01 °
Na ×2 at 0.6418 0.2874 0.0960; neighbours 7 O at 2.46–2.82 Å
Mn ×1 at 0.0000 0.5000 0.5000; neighbours 6 O at 1.94–2.13 Å
Mn ×1 at 0.5000 0.5000 0.5000; neighbours 6 O at 1.93–2.13 Å
Mn ×2 at 0.9779 0.9595 0.7592; neighbours 6 O at 1.61–2.50 Å
S ×2 at 0.2166 0.4394 0.1572; neighbours 3 O at 1.52–1.54 Å
S ×2 at 0.5182 0.0295 0.2973; neighbours 3 O at 1.53–1.55 Å
O ×2 at 0.0527 0.5142 0.2750; neighbours 1 S at 1.54 Å, 1 Mn at 1.99 Å, 1 Na at 2.47 Å
O ×2 at 0.5430 0.4842 0.7244; neighbours 1 S at 1.54 Å, 1 Mn at 1.99 Å, 1 Na at 2.48 Å
O ×2 at 0.1002 0.2011 0.0834; neighbours 1 S at 1.52 Å, 2 Mn at 2.13–2.50 Å
O ×2 at 0.6375 0.2734 0.3831; neighbours 1 S at 1.55 Å, 2 Mn at 2.13 Å, 1 Na at 2.50 Å
O ×2 at 0.6981 0.0245 0.8318; neighbours 1 S at 1.53 Å, 1 Mn at 2.02 Å, 2 Na at 2.47–2.82 Å
O ×2 at 0.3219 0.0224 0.8329; neighbours 1 S at 1.53 Å, 1 Mn at 2.02 Å, 2 Na at 2.46–2.79 Å
O ×2 at 0.8403 0.6830 0.5604; neighbours 3 Mn at 1.93 Å
O ×2 at 0.0638 0.1335 0.6876; neighbours 1 Mn at 1.61 Å
Volume 167.4 Å³ per formula unit, formation energy -472 kcal/mol

---

### Na3Mn2SbO6
Space group C2/m (No. 12), 24 atoms in the conventional cell
Cell: a = 5.472 Å, b = 9.455 Å, c = 5.667 Å, β = 109.06 °
Na ×2 at 0.5000 0.0000 0.5000; neighbours 6 O at 2.34–2.54 Å
Na ×4 at 0.5000 0.6712 0.5000; neighbours 6 O at 2.35–2.48 Å
Mn ×4 at 0.5000 0.1663 0.0000; neighbours 6 O at 2.20–2.22 Å
Sb ×2 at 0.5000 0.5000 0.0000; neighbours 6 O at 2.00 Å
O ×4 at 0.7647 0.0000 0.2056; neighbours 1 Sb at 2.00 Å, 2 Mn at 2.20 Å, 3 Na at 2.38–2.54 Å
O ×8 at 0.7778 0.8471 0.7908; neighbours 1 Sb at 2.01 Å, 2 Mn at 2.21 Å, 3 Na at 2.34–2.48 Å
Volume 138.6 Å³ per formula unit, formation energy -556 kcal/mol